## Mixtures of solids and their lowest-energy products at 0 K (calculated, from a machine-learned potential)

SiI4 + YI3: no products of lower energy found

AlI3 + Ce = Al + CeI3
Formation energies (eV): AlI3 −3.14; Ce 0.00; Al 0.00; CeI3 −6.81.
ΔE = 1×(0.00) + 1×(−6.81) − 1×(−3.14) − 1×(0.00) = −3.67 ± 0.1 eV

3 SiI4 + 4 Ho ⟶ 3 Si + 4 HoI3   -17.65 ± 0.4 eV
TcS2 + MgS: no products of lower energy found
2 HgF2 + Pu ⟶ 2 Hg + PuF4   -9.75 ± 0.14 eV
ZnBr2 + GdBr3: no products of lower energy found
Np2O5 + Cs2O ⟶ NpO2 + Cs2NpO4   -3.85 ± 0.17 eV
2 FeBr3 + 3 Be ⟶ 2 Fe + 3 BeBr2   -5.77 ± 0.2 eV
SiS2 + Pm2S3: no products of lower energy found
GdBr3 + AcBr3: no products of lower energy found
15 PdSe2 + 30 Be ⟶ 4 BePd2 + 26 BeSe + Pd7Se4   -49.84 ± 1.5 eV
2 RbCl + CeCl3 ⟶ Rb2CeCl5   -0.42 ± 0.06 eV

SiI4 + TiI4: no products of lower energy found
Tl2O3 + Ga2O3: no products of lower energy found
3 ZnO + 2 Al → 3 Zn + Al2O3   -6.51 ± 0.16 eV
La2Te3 + W: no products of lower energy found
CoI2 + NdI3: no products of lower energy found
CdI2 + ErI3: no products of lower energy found

## Relaxed crystal structures (±1.5 kcal/mol per atom)

### CeSmI4
Space group C2/c (No. 15), 24 atoms in the conventional cell
Cell: a = 10.066 Å, b = 14.594 Å, c = 7.308 Å, β = 124.20 °
Ce ×4 at 0.0000 0.5000 0.7500; neighbours 8 I at 3.25–3.35 Å
Sm ×4 at 0.5000 0.3653 0.2500; neighbours 8 I at 3.30–3.45 Å
I ×8 at 0.1945 0.0626 0.2661; neighbours 2 Ce at 3.25–3.27 Å, 2 Sm at 3.30–3.45 Å
I ×8 at 0.1216 0.3219 0.0905; neighbours 2 Ce at 3.32–3.35 Å, 2 Sm at 3.36–3.43 Å
Volume 222.0 Å³ per formula unit, formation energy -237 kcal/mol

### Ca4H5B5Si3O20
Space group P1 (No. 1), 37 atoms in the conventional cell
Cell: a = 4.772 Å, b = 7.547 Å, c = 9.488 Å, α = 89.63 °, β = 89.40 °, γ = 89.42 °
Ca ×1 at 0.9922 0.6072 0.1687; neighbours 8 O at 2.29–2.58 Å
Ca ×1 at 0.0070 0.1083 0.3329; neighbours 8 O at 2.30–2.76 Å
Ca ×1 at 0.0094 0.3955 0.8357; neighbours 8 O at 2.25–2.71 Å
Ca ×1 at 0.9859 0.8840 0.6639; neighbours 8 O at 2.30–2.71 Å
Si ×1 at 0.5271 0.2654 0.0887; neighbours 4 O at 1.57–1.66 Å
Si ×1 at 0.5267 0.2419 0.5878; neighbours 4 O at 1.59–1.65 Å
Si ×1 at 0.4691 0.7342 0.9152; neighbours 4 O at 1.57–1.65 Å
B ×1 at 0.5614 0.9014 0.1680; neighbours 4 O at 1.45–1.49 Å
B ×1 at 0.4273 0.4189 0.3446; neighbours 4 O at 1.45–1.49 Å
B ×1 at 0.4228 0.0884 0.8436; neighbours 4 O at 1.46–1.49 Å
B ×1 at 0.5687 0.5967 0.6505; neighbours 4 O at 1.45–1.49 Å
B ×1 at 0.4917 0.7453 0.4086; neighbours 4 O at 1.46–1.51 Å
H ×1 at 0.1890 0.9567 0.0789; neighbours 1 O at 0.97 Å
H ×1 at 0.8033 0.4790 0.4212; neighbours 1 O at 0.97 Å
H ×1 at 0.8042 0.0303 0.9224; neighbours 1 O at 0.97 Å
H ×1 at 0.1943 0.5642 0.5640; neighbours 1 O at 0.97 Å
H ×1 at 0.4495 0.9714 0.4905; neighbours 1 O at 0.98 Å
O ×1 at 0.6698 0.8026 0.0425; neighbours 1 B at 1.49 Å, 1 Si at 1.64 Å, 1 Ca at 2.44 Å
O ×1 at 0.3191 0.3026 0.4602; neighbours 1 B at 1.49 Å, 1 Si at 1.63 Å, 1 Ca at 2.44 Å
O ×1 at 0.3237 0.1973 0.9619; neighbours 1 B at 1.47 Å, 1 Si at 1.64 Å, 1 Ca at 2.43 Å
O ×1 at 0.6749 0.6938 0.5286; neighbours 2 B at 1.45–1.49 Å, 1 Ca at 2.45 Å
O ×1 at 0.2996 0.8921 0.4604; neighbours 1 H at 0.98 Å, 1 B at 1.51 Å, 2 Ca at 2.43–2.46 Å
O ×1 at 0.7622 0.3969 0.0395; neighbours 1 Si at 1.57 Å, 2 Ca at 2.25–2.31 Å
O ×1 at 0.7400 0.0920 0.5363; neighbours 1 Si at 1.59 Å, 2 Ca at 2.30 Å
O ×1 at 0.2441 0.5950 0.9619; neighbours 1 Si at 1.57 Å, 2 Ca at 2.25–2.29 Å
O ×1 at 0.6705 0.8170 0.2943; neighbours 2 B at 1.45–1.48 Å, 2 Ca at 2.49–2.76 Å
O ×1 at 0.3166 0.3432 0.2133; neighbours 1 B at 1.48 Å, 1 Si at 1.65 Å, 2 Ca at 2.55–2.57 Å
O ×1 at 0.3144 0.1670 0.7120; neighbours 1 B at 1.48 Å, 1 Si at 1.65 Å, 2 Ca at 2.53–2.71 Å
O ×1 at 0.6771 0.6742 0.7830; neighbours 1 B at 1.49 Å, 1 Si at 1.65 Å, 2 Ca at 2.44–2.67 Å
O ×1 at 0.3184 0.5980 0.3627; neighbours 2 B at 1.45 Å, 1 Ca at 2.42 Å
O ×1 at 0.6720 0.0844 0.1573; neighbours 1 B at 1.49 Å, 1 Si at 1.66 Å, 1 Ca at 2.33 Å
O ×1 at 0.6860 0.4138 0.6485; neighbours 1 B at 1.48 Å, 1 Si at 1.62 Å, 1 Ca at 2.37 Å
O ×1 at 0.3016 0.9123 0.8562; neighbours 1 B at 1.46 Å, 1 Si at 1.65 Å, 1 Ca at 2.39 Å
O ×1 at 0.2487 0.9069 0.1682; neighbours 1 H at 0.97 Å, 1 B at 1.49 Å, 2 Ca at 2.46–2.58 Å
O ×1 at 0.7391 0.4118 0.3409; neighbours 1 H at 0.97 Å, 1 B at 1.49 Å, 2 Ca at 2.50–2.61 Å
O ×1 at 0.7346 0.0823 0.8358; neighbours 1 H at 0.97 Å, 1 B at 1.49 Å, 2 Ca at 2.51–2.71 Å
O ×1 at 0.2576 0.5943 0.6578; neighbours 1 H at 0.97 Å, 1 B at 1.49 Å, 2 Ca at 2.53 Å
Volume 341.6 Å³ per formula unit, formation energy -2370 kcal/mol

### TlBa2CaCu2O7
Space group Pmm2 (No. 25), 13 atoms in the conventional cell
Cell: a = 3.783 Å, b = 12.657 Å, c = 3.808 Å
Ba ×2 at 0.0000 0.2083 0.0031; neighbours 9 O at 2.66–2.89 Å
Ca ×1 at 0.0000 0.5000 0.0038; neighbours 8 O at 2.44 Å
Tl ×1 at 0.5000 0.0000 0.5711; neighbours 6 O at 2.09–3.13 Å
Cu ×2 at 0.5000 0.3671 0.5033; neighbours 4 O at 1.90 Å
O ×2 at 0.5000 0.3784 0.0034; neighbours 2 Cu at 1.91 Å, 2 Ca at 2.44 Å, 2 Ba at 2.87 Å
O ×2 at 0.0000 0.3793 0.5043; neighbours 2 Cu at 1.90 Å, 2 Ca at 2.44 Å, 2 Ba at 2.88 Å
O ×2 at 0.5000 0.1634 0.4900; neighbours 1 Tl at 2.09 Å, 4 Ba at 2.71–2.78 Å
O ×1 at 0.0000 0.0000 0.9165; neighbours 4 Tl at 2.30–3.13 Å, 2 Ba at 2.66 Å
Volume 182.3 Å³ per formula unit, formation energy -561 kcal/mol

### Sr2UMn
Space group Fm-3m (No. 225), 16 atoms in the conventional cell
Cell: a = 8.322 Å
Sr ×8 at 0.2500 0.2500 0.7500; neighbours 4 Mn at 3.60 Å, 4 U at 3.60 Å, 6 Sr at 4.16 Å
U ×4 at 0.5000 0.5000 0.0000; neighbours 8 Sr at 3.60 Å, 6 Mn at 4.16 Å
Mn ×4 at 0.0000 0.0000 0.5000; neighbours 8 Sr at 3.60 Å, 6 U at 4.16 Å
Volume 144.1 Å³ per formula unit, formation energy 76 kcal/mol
Same arrangement of atoms: Sc2PdCu, Gd2IrAg, VRu2Zn, Hf2TcCo

## Relaxed crystal structures (±1.2 kcal/mol per atom)

### SmIClO13
Space group P1 (No. 1), 64 atoms in the conventional cell
Cell: a = 6.777 Å, b = 12.119 Å, c = 13.173 Å, α = 105.36 °, β = 94.50 °, γ = 90.51 °
Sm: neighbours 8 to 9 O at 2.20–3.17 Å, 1 Cl at 3.07–3.63 Å
I: neighbours 3 to 4 O at 1.77–2.44 Å
Cl: neighbours 4 O at 1.40–1.49 Å, 1 Sm at 3.07–3.63 Å
O: neighbours 0 to 1 O at 1.20–1.50 Å, 0 to 2 Sm at 2.20–3.17 Å, 0 to 1 I at 1.77–2.44 Å, 0 to 1 Cl at 1.40–1.49 Å
Volume 259.9 Å³ per formula unit, formation energy -246 kcal/mol

---

### Cs3GaO3
Space group P2_1/c (No. 14), 28 atoms in the conventional cell
Cell: a = 8.015 Å, b = 7.021 Å, c = 11.290 Å, β = 96.30 °
Cs ×4 at 0.6534 0.8294 0.5687; neighbours 5 O at 2.79–3.46 Å
Cs ×4 at 0.0397 0.1175 0.6549; neighbours 7 O at 2.94–3.58 Å
Cs ×4 at 0.6280 0.3235 0.6980; neighbours 5 O at 2.90–3.20 Å
Ga ×4 at 0.1487 0.5732 0.5623; neighbours 4 O at 1.84–1.94 Å
O ×4 at 0.2386 0.8094 0.5375; neighbours 1 Ga at 1.84 Å, 6 Cs at 2.97–3.31 Å
O ×4 at 0.9124 0.5613 0.5852; neighbours 2 Ga at 1.93 Å, 5 Cs at 2.79–3.58 Å
O ×4 at 0.2782 0.4389 0.6780; neighbours 1 Ga at 1.84 Å, 6 Cs at 2.90–3.56 Å
Volume 157.9 Å³ per formula unit, formation energy -294 kcal/mol

---

### Ag14MgPb6O18
Space group P1 (No. 1), 39 atoms in the conventional cell
Cell: a = 8.526 Å, b = 8.747 Å, c = 8.799 Å, α = 70.66 °, β = 72.59 °, γ = 73.16 °
Mg ×1 at 0.7964 0.8252 0.7848; neighbours 4 O at 2.05–2.16 Å
Ag ×1 at 0.3345 0.8424 0.8219; neighbours 2 O at 2.15 Å
Ag ×1 at 0.1640 0.1761 0.6523; neighbours 2 O at 2.09–2.14 Å
Ag ×1 at 0.1578 0.6902 0.1681; neighbours 2 O at 2.07–2.10 Å
Ag ×1 at 0.4998 0.5043 0.0057; neighbours 2 O at 2.11–2.13 Å
Ag ×1 at 0.0831 0.1440 0.0791; neighbours 3 O at 2.19–2.37 Å
Ag ×1 at 0.2715 0.2732 0.2377; neighbours 3 O at 2.25–2.32 Å
Ag ×1 at 0.3892 0.4259 0.4242; neighbours 3 O at 2.25–2.30 Å
Ag ×1 at 0.5482 0.6031 0.5845; neighbours 3 O at 2.15–2.44 Å
Ag ×1 at 0.8401 0.3489 0.8294; neighbours 2 O at 2.37 Å
Ag ×1 at 0.9558 0.9696 0.9527; neighbours 3 O at 2.30–2.43 Å
Ag ×1 at 0.4909 0.0217 0.4850; neighbours 2 O at 2.11 Å
Ag ×1 at 0.8207 0.8432 0.3383; neighbours 2 O at 2.13 Å
Ag ×1 at 0.6703 0.1730 0.1524; neighbours 2 O at 2.12–2.13 Å
Ag ×1 at 0.9900 0.5128 0.4956; neighbours 2 O at 2.08 Å
Pb ×1 at 0.1705 0.5214 0.8365; neighbours 5 O at 2.34–2.61 Å
Pb ×1 at 0.1563 0.8527 0.4906; neighbours 6 O at 2.14–2.24 Å
Pb ×1 at 0.5106 0.1673 0.8228; neighbours 6 O at 2.12–2.31 Å
Pb ×1 at 0.4924 0.8432 0.1599; neighbours 6 O at 2.16–2.25 Å
Pb ×1 at 0.8294 0.1802 0.4945; neighbours 6 O at 2.18–2.30 Å
Pb ×1 at 0.8241 0.5225 0.1657; neighbours 6 O at 2.14–2.24 Å
O ×1 at 0.1220 0.8130 0.7564; neighbours 2 Ag at 2.16–2.42 Å, 2 Pb at 2.19–2.35 Å
O ×1 at 0.1696 0.5918 0.5496; neighbours 2 Ag at 2.08–2.25 Å, 2 Pb at 2.14–2.39 Å
O ×1 at 0.5412 0.8840 0.8848; neighbours 1 Mg at 2.07 Å, 1 Ag at 2.15 Å, 2 Pb at 2.25–2.31 Å
O ×1 at 0.2495 0.2102 0.8355; neighbours 2 Ag at 2.09–2.19 Å, 2 Pb at 2.12–2.61 Å
O ×1 at 0.2176 0.8806 0.2212; neighbours 2 Ag at 2.10–2.37 Å, 2 Pb at 2.19–2.21 Å
O ×1 at 0.0889 0.4991 0.1309; neighbours 2 Ag at 2.07–2.25 Å, 2 Pb at 2.14–2.43 Å
O ×1 at 0.1023 0.1203 0.4604; neighbours 2 Ag at 2.14–2.32 Å, 2 Pb at 2.18 Å
O ×1 at 0.5590 0.4005 0.8047; neighbours 3 Ag at 2.11–2.37 Å, 1 Pb at 2.14 Å
O ×1 at 0.4327 0.8310 0.4280; neighbours 2 Ag at 2.11–2.17 Å, 2 Pb at 2.22 Å
O ×1 at 0.8760 0.5785 0.8925; neighbours 1 Mg at 2.05 Å, 2 Pb at 2.22–2.34 Å, 1 Ag at 2.37 Å
O ×1 at 0.5582 0.1990 0.5531; neighbours 2 Ag at 2.11–2.26 Å, 2 Pb at 2.18–2.22 Å
O ×1 at 0.8763 0.8991 0.5315; neighbours 1 Mg at 2.06 Å, 1 Ag at 2.13 Å, 2 Pb at 2.24–2.30 Å
O ×1 at 0.5474 0.5772 0.1937; neighbours 2 Ag at 2.13–2.30 Å, 2 Pb at 2.17–2.22 Å
O ×1 at 0.7853 0.0798 0.7666; neighbours 1 Mg at 2.16 Å, 2 Pb at 2.20–2.21 Å, 1 Ag at 2.30 Å
O ×1 at 0.7662 0.7917 0.1404; neighbours 2 Ag at 2.14–2.43 Å, 2 Pb at 2.21 Å
O ×1 at 0.8011 0.4474 0.4393; neighbours 2 Ag at 2.09–2.44 Å, 2 Pb at 2.18–2.24 Å
O ×1 at 0.4789 0.1070 0.0917; neighbours 2 Ag at 2.13–2.30 Å, 2 Pb at 2.16–2.20 Å
O ×1 at 0.8422 0.2511 0.2263; neighbours 2 Ag at 2.12–2.21 Å, 2 Pb at 2.21 Å
Volume 577.4 Å³ per formula unit, formation energy -562 kcal/mol

---

### TaS2
Space group R-3m (No. 166), 9 atoms in the conventional cell
Cell: a = 3.346 Å, c = 17.995 Å
Ta ×3 at 0.6667 0.3333 0.3333; neighbours 6 S at 2.46 Å
S ×6 at 0.3333 0.6667 0.4183; neighbours 3 Ta at 2.46 Å
Volume 58.2 Å³ per formula unit, formation energy -79 kcal/mol
Same arrangement of atoms: NiBr2, TaSe2, NbS2, VS2

---

### BaBr2F8
Space group I-4 (No. 82), 44 atoms in the conventional cell
Cell: a = 9.586 Å, c = 7.914 Å
Ba ×2 at 0.0000 0.5000 0.7500; neighbours 12 F at 2.77–3.01 Å
Ba ×2 at 0.5000 0.5000 0.5000; neighbours 12 F at 2.65–3.34 Å
Br ×8 at 0.7762 0.3423 0.1172; neighbours 4 F at 1.85–1.93 Å
F ×8 at 0.6159 0.4135 0.2154; neighbours 1 Br at 1.85 Å, 1 Ba at 2.65 Å
F ×8 at 0.9838 0.3193 0.4768; neighbours 1 Br at 1.87 Å, 1 Ba at 2.77 Å
F ×8 at 0.9430 0.2760 0.0072; neighbours 1 Br at 1.93 Å, 2 Ba at 2.70–3.01 Å
F ×8 at 0.7561 0.3394 0.7098; neighbours 1 Br at 1.91 Å, 2 Ba at 2.82–3.34 Å
Volume 181.8 Å³ per formula unit, formation energy -447 kcal/mol

---

### Li2Fe2SiO6
Space group Fdd2 (No. 43), 264 atoms in the conventional cell
Cell: a = 6.572 Å, b = 21.880 Å, c = 21.582 Å
Li ×8 at 0.0000 0.5000 0.4945; neighbours 4 O at 1.90–2.07 Å
Li ×8 at 0.0000 0.5000 0.1567; neighbours 4 O at 2.07 Å
Li ×16 at 0.7551 0.4338 0.2698; neighbours 4 O at 1.93–2.13 Å
Li ×16 at 0.2554 0.3940 0.4276; neighbours 4 O at 1.92–2.22 Å
Fe ×8 at 0.5000 0.5000 0.1526; neighbours 4 O at 1.84–1.92 Å
Fe ×8 at 0.5000 0.5000 0.4847; neighbours 4 O at 1.82–1.91 Å
Fe ×16 at 0.2510 0.4410 0.2694; neighbours 4 O at 1.81–1.92 Å
Fe ×16 at 0.7504 0.3904 0.4265; neighbours 4 O at 1.81–1.93 Å
Si ×8 at 0.0000 0.5000 0.3739; neighbours 4 O at 1.62–1.64 Å
Si ×16 at 0.7504 0.4191 0.0710; neighbours 4 O at 1.63–1.65 Å
O ×16 at 0.2756 0.4947 0.2034; neighbours 2 Fe at 1.84 Å, 2 Li at 2.08–2.13 Å
O ×16 at 0.7575 0.4818 0.0301; neighbours 1 Si at 1.63 Å, 1 Li at 1.90 Å, 1 Fe at 1.91 Å
O ×16 at 0.2036 0.4994 0.3319; neighbours 1 Si at 1.62 Å, 1 Fe at 1.88 Å, 1 Li at 2.00 Å
O ×16 at 0.9920 0.4404 0.4199; neighbours 1 Si at 1.64 Å, 1 Fe at 1.93 Å, 2 Li at 2.01–2.07 Å
O ×16 at 0.5162 0.4328 0.4351; neighbours 2 Fe at 1.81 Å, 1 Li at 1.92 Å
O ×16 at 0.5481 0.4221 0.1147; neighbours 1 Si at 1.63 Å, 1 Fe at 1.92 Å, 1 Li at 2.00 Å
O ×16 at 0.0195 0.4006 0.2504; neighbours 2 Fe at 1.81–1.83 Å, 1 Li at 1.93 Å
O ×16 at 0.9565 0.4169 0.1125; neighbours 1 Si at 1.63 Å, 1 Fe at 1.89 Å, 1 Li at 2.07 Å
O ×16 at 0.4884 0.3902 0.2742; neighbours 1 Si at 1.65 Å, 1 Fe at 1.92 Å, 2 Li at 2.00–2.22 Å
Volume 129.3 Å³ per formula unit, formation energy -569 kcal/mol

---

### Mg6CeY
Space group Cmmm (No. 65), 16 atoms in the conventional cell
Cell: a = 9.392 Å, b = 9.422 Å, c = 4.693 Å
Ce ×2 at 0.5000 0.0000 0.5000; neighbours 12 Mg at 3.33–3.35 Å, 2 Ce at 4.69 Å, 4 Y at 4.70 Å
Y ×2 at 0.0000 0.0000 0.5000; neighbours 12 Mg at 3.29–3.33 Å, 2 Y at 4.69 Å, 4 Ce at 4.70 Å
Mg ×4 at 0.2500 0.7500 0.5000; neighbours 8 Mg at 3.32 Å, 2 Y at 3.33 Å, 2 Ce at 3.33 Å
Mg ×4 at 0.5000 0.7463 0.0000; neighbours 8 Mg at 3.28–3.38 Å, 2 Y at 3.30 Å, 2 Ce at 3.35 Å
Mg ×4 at 0.2462 0.0000 0.0000; neighbours 8 Mg at 3.28–3.38 Å, 2 Y at 3.29 Å, 2 Ce at 3.34 Å
Volume 207.6 Å³ per formula unit, formation energy -12 kcal/mol

---

### LiFeOF2
Space group C2/c (No. 15), 40 atoms in the conventional cell
Cell: a = 9.567 Å, b = 8.725 Å, c = 5.172 Å, β = 98.81 °
Li ×8 at 0.3082 0.0890 0.1733; neighbours 3 F at 1.85–1.87 Å, 1 O at 1.93 Å
Fe ×4 at 0.5000 0.4265 0.2500; neighbours 4 O at 1.97 Å, 2 F at 2.07 Å
Fe ×4 at 0.5000 0.7597 0.2500; neighbours 4 F at 1.93–2.01 Å, 2 O at 1.97 Å
O ×8 at 0.1042 0.0931 0.1082; neighbours 1 Li at 1.93 Å, 3 Fe at 1.97 Å
F ×8 at 0.3746 0.9139 0.3538; neighbours 2 Li at 1.85 Å, 1 Fe at 1.93 Å
F ×8 at 0.3892 0.2483 0.3882; neighbours 1 Li at 1.87 Å, 2 Fe at 2.01–2.07 Å
Volume 53.3 Å³ per formula unit, formation energy -288 kcal/mol